# Relaxed crystal structures (computed, ±3 kJ/mol per atom)

### Ca2W2O5
Space group Pbam (No. 55), 18 atoms in the conventional cell
Cell: a = 5.366 Å, b = 10.803 Å, c = 3.805 Å
Ca ×4 at 0.6463 0.3468 0.0000; neighbours 10 O at 2.34–3.10 Å
W ×4 at 0.6426 0.0843 0.5000; neighbours 5 O at 1.92–2.56 Å, 1 W at 2.38 Å
O ×2 at 0.0000 0.0000 0.5000; neighbours 2 W at 2.12 Å, 4 Ca at 2.64 Å
O ×4 at 0.5872 0.7798 0.5000; neighbours 2 W at 1.92–2.56 Å, 4 Ca at 2.49–2.66 Å
O ×4 at 0.7824 0.6121 0.0000; neighbours 2 W at 1.97 Å, 4 Ca at 2.34–3.10 Å
Volume 110.3 Å³ per formula unit, formation energy -2089 kJ/mol

### Rb2CuSbCl6
Space group Fm-3m (No. 225), 40 atoms in the conventional cell
Cell: a = 10.222 Å
Rb ×8 at 0.7500 0.7500 0.7500; neighbours 12 Cl at 3.61 Å
Cu ×4 at 0.0000 0.0000 0.5000; neighbours 6 Cl at 2.49 Å
Sb ×4 at 0.5000 0.0000 0.5000; neighbours 6 Cl at 2.62 Å
Cl ×24 at 0.7565 0.0000 0.5000; neighbours 1 Cu at 2.49 Å, 1 Sb at 2.62 Å, 4 Rb at 3.61 Å
Volume 267.0 Å³ per formula unit, formation energy -1405 kJ/mol
Same arrangement of atoms: Sr2FeOsO6, K2BiAuF6, Ba2CePtO6, Rb2LiCeCl6

### LaSmO3
Space group Pna2_1 (No. 33), 20 atoms in the conventional cell
Cell: a = 6.140 Å, b = 6.011 Å, c = 8.632 Å
La ×4 at 0.0400 0.4933 0.5265; neighbours 7 O at 2.37–3.38 Å
Sm ×4 at 0.0131 1.0000 0.2640; neighbours 6 O at 2.29–2.38 Å
O ×4 at 0.0759 0.1313 0.0082; neighbours 2 Sm at 2.32–2.38 Å, 2 La at 2.37–2.50 Å
O ×4 at 0.1432 0.6593 0.8062; neighbours 2 Sm at 2.29–2.35 Å, 3 La at 2.39–3.38 Å
O ×4 at 0.2245 0.7054 0.1713; neighbours 2 Sm at 2.30–2.34 Å, 2 La at 2.37–2.58 Å
Volume 79.6 Å³ per formula unit, formation energy -1786 kJ/mol